Relaxed crystal structures (computed, from a machine-learned potential, ±0.03 eV/atom)

LiIrF6
Space group R-3 (No. 148), 24 atoms in the conventional cell
Cell: a = 4.955 Å, c = 13.551 Å
Li ×3; neighbours 6 F at 2.00 Å
Ir ×3; neighbours 6 F at 1.88 Å
F ×18; neighbours 1 Ir at 1.88 Å, 1 Li at 2.00 Å
Volume 96.0 Å³ per formula unit, formation energy -1.931 eV/atom

---

Li3IrF6
Space group P-1 (No. 2), 10 atoms in the conventional cell
Cell: a = 4.449 Å, b = 5.607 Å, c = 5.795 Å, α = 63.00 °, β = 74.23 °, γ = 88.80 °
Li ×1; neighbours 4 F at 1.91–1.92 Å
Li ×1; neighbours 4 F at 1.84–1.92 Å
Li ×1; neighbours 4 F at 1.87–1.93 Å
Ir ×1; neighbours 6 F at 2.01 Å
F ×2; neighbours 2 Li at 1.92 Å, 1 Ir at 2.02 Å
F ×2; neighbours 2 Li at 1.87–1.91 Å, 1 Ir at 2.01 Å
F ×2; neighbours 2 Li at 1.84–1.92 Å, 1 Ir at 2.01 Å
Volume 123.1 Å³ per formula unit, formation energy -2.390 eV/atom